## Lowest-energy products of mixtures of solids, 0 K (calculated)

SiI4 + LuI3: no products of lower energy found

YCl3 + TcCl4: no products of lower energy found

Pr2S3 + Sn: no products of lower energy found

ZrCl4 + BiCl3: no products of lower energy found


KCl + Ag: no products of lower energy found
SbCl3 + DyCl3: no products of lower energy found
WS2 + 7 Ni → Ni3S2 + WNi4   -2 ± 8 kcal/mol